# Mixtures of solids and their lowest-energy products at 0 K (computed, from a machine-learned potential)

XeF6 + FeF3: no products of lower energy found

TmI3 + PmI3: no products of lower energy found

CeN + Mg3N2: no products of lower energy found

2 BCl3 + 3 Ti -> TiB2 + 2 TiCl3
Formation energies (eV): BCl3 -4.60900; Ti 0.00000; TiB2 -3.17175; TiCl3 -7.48556.
ΔE = 1×(-3.17175) + 2×(-7.48556) − 2×(-4.60900) − 3×(0.00000) ≈ -8.92 ± 0.2 eV

Pr2O3 + PbO: no products of lower energy found

FeBr2 + Mg -> Fe + MgBr2
Formation energies (eV): FeBr2 -2.43; Mg 0.00; Fe 0.00; MgBr2 -5.31.
ΔE = 1×(0.00) + 1×(-5.31) − 1×(-2.43) − 1×(0.00) = -2.88 ± 0.08 eV

* * *

Pm2Se3 + Gd = GdSe + 2 PmSe   −1.67 ± 0.2 eV
10 CdO + 20 CrO3 = 3 O2 + 2 Cr5O12 + 10 CdCrO4   −9.79 ± 0.8 eV
Yb2O3 + Mn: no products of lower energy found

* * *

TcCl4 + CoCl2: no products of lower energy found
Sb2Se3 + SiSe2: no products of lower energy found

* * *

Sc2S3 + PtS: no products of lower energy found
TaBr5 + PmBr3: no products of lower energy found
AcBr3 + HBr: no products of lower energy found
WS2 + Hg: no products of lower energy found
EuSe + SiSe2: no products of lower energy found
TlF + ErF3: no products of lower energy found